## Relaxed crystal structures (computed, ±5 kJ/mol per atom)

Zr2Ni2Sn
Space group P4/mbm (No. 127), 10 atoms in the conventional cell
Cell: a = 7.044 Å, c = 3.409 Å
Zr ×4 at 0.8305 0.6695 0.5000; neighbours 6 Ni at 2.66–2.70 Å, 4 Sn at 3.12 Å, 7 Zr at 3.38–3.70 Å
Ni ×4 at 0.1253 0.6253 0.0000; neighbours 1 Ni at 2.50 Å, 6 Zr at 2.66–2.70 Å, 2 Sn at 2.78 Å
Sn ×2 at 0.5000 0.5000 0.0000; neighbours 4 Ni at 2.78 Å, 8 Zr at 3.12 Å, 2 Sn at 3.41 Å
Volume 84.6 Å³ per formula unit, formation energy -312 kJ/mol

ZrNiSn
Space group F-43m (No. 216), 12 atoms in the conventional cell
Cell: a = 6.403 Å
Zr ×4 at 0.5000 0.5000 0.5000; neighbours 4 Sn at 2.77 Å, 4 Ni at 2.77 Å
Ni ×4 at 0.2500 0.7500 0.2500; neighbours 4 Zr at 2.77 Å, 6 Sn at 3.20 Å
Sn ×4 at 0.7500 0.7500 0.2500; neighbours 4 Zr at 2.77 Å, 6 Ni at 3.20 Å
Volume 65.6 Å³ per formula unit, formation energy 56 kJ/mol

* * *

## Relaxed crystal structures (±0.05 eV/atom)

ZrNiSn
Space group F-43m (No. 216), 12 atoms in the conventional cell
Cell: a = 6.085 Å
Zr ×4 at 0.2500 0.7500 0.2500; neighbours 4 Ni at 2.64 Å, 6 Sn at 3.04 Å, 12 Zr at 4.30 Å
Ni ×4 at 0.0000 0.0000 0.5000; neighbours 4 Sn at 2.64 Å, 4 Zr at 2.64 Å
Sn ×4 at 0.2500 0.2500 0.2500; neighbours 4 Ni at 2.64 Å, 6 Zr at 3.04 Å
Volume 56.3 Å³ per formula unit, formation energy -0.779 eV/atom
Same arrangement of atoms: ZrCrFe, MgScB, TbNiBi, DyNiSb

---

ZrNi2Sn
Space group Fm-3m (No. 225), 16 atoms in the conventional cell
Cell: a = 6.245 Å
Zr ×4 at 0.0000 0.0000 0.0000; neighbours 8 Ni at 2.70 Å, 6 Sn at 3.12 Å
Ni ×8 at 0.7500 0.2500 0.2500; neighbours 4 Sn at 2.70 Å, 4 Zr at 2.70 Å
Sn ×4 at 0.0000 0.0000 0.5000; neighbours 8 Ni at 2.70 Å, 6 Zr at 3.12 Å
Volume 60.9 Å³ per formula unit, formation energy -0.609 eV/atom
Same arrangement of atoms: Li2CdSb, YbTbPt2, KBaHg2, Li2CaTl

---

TaNi3
Space group P-6m2 (No. 187), 4 atoms in the conventional cell
Cell: a = 2.692 Å, c = 8.172 Å
Ta ×1 at 0.0000 0.0000 0.0000; neighbours 6 Ni at 2.65 Å, 6 Ta at 2.69 Å
Ni ×1 at 0.0000 0.0000 0.5000; neighbours 12 Ni at 2.48–2.69 Å
Ni ×2 at 0.6667 0.3333 0.2627; neighbours 9 Ni at 2.48–2.69 Å, 3 Ta at 2.65 Å
Volume 51.3 Å³ per formula unit, formation energy 0.126 eV/atom
Same arrangement of atoms: Re3Rh, TbZr3, Co3Rh, TaOs3

---

TaNi3
Space group P2_1/m (No. 11), 16 atoms in the conventional cell
Cell: a = 4.511 Å, b = 5.101 Å, c = 8.583 Å, β = 100.77 °
Ta ×2 at 0.8880 0.7500 0.6223; neighbours 13 Ni at 2.55–3.66 Å, 5 Ta at 3.57–4.17 Å
Ta ×2 at 0.7098 0.7500 0.1275; neighbours 13 Ni at 2.55–3.66 Å, 5 Ta at 3.60–4.17 Å
Ni ×4 at 0.7948 0.9988 0.8770; neighbours 8 Ni at 2.54–2.60 Å, 4 Ta at 2.58–2.63 Å
Ni ×4 at 0.3863 0.9980 0.6266; neighbours 8 Ni at 2.53–2.67 Å, 4 Ta at 2.57–2.60 Å
Ni ×2 at 0.2976 0.7500 0.8737; neighbours 4 Ta at 2.55–2.59 Å, 8 Ni at 2.56–2.60 Å
Ni ×2 at 0.1326 0.7500 0.3758; neighbours 8 Ni at 2.53–2.67 Å, 6 Ta at 2.55–3.66 Å
Volume 48.5 Å³ per formula unit, formation energy -0.364 eV/atom

---

Ta5Ni
Space group Fd-3m (No. 227), 96 atoms in the conventional cell, origin choice 2
Cell: a = 11.817 Å
Ta ×32 at 0.2892 0.9608 0.4608; neighbours 3 Ni at 2.58 Å, 9 Ta at 2.76–3.02 Å
Ta ×48 at 0.3750 0.8750 0.6853; neighbours 12 Ta at 2.76–3.17 Å, 2 Ni at 3.03 Å
Ni ×16 at 0.5000 0.7500 0.2500; neighbours 12 Ta at 2.58–3.03 Å
Volume 103.1 Å³ per formula unit, formation energy 0.093 eV/atom

---

TaNi
Space group R-3m (No. 166), 78 atoms in the conventional cell
Cell: a = 4.875 Å, c = 53.067 Å
Ta ×6 at 0.6667 0.3333 0.5062; neighbours 9 Ni at 2.80–3.02 Å, 7 Ta at 2.83–2.89 Å
Ta ×6 at 0.3333 0.6667 0.3389; neighbours 12 Ni at 2.68–2.97 Å, 4 Ta at 2.77–2.88 Å
Ta ×6 at 0.6667 0.3333 0.5596; neighbours 11 Ta at 2.61–4.23 Å, 6 Ni at 2.66 Å
Ta ×6 at 0.3333 0.6667 0.3912; neighbours 8 Ta at 2.61–3.10 Å, 6 Ni at 2.67 Å
Ta ×6 at 0.0000 0.0000 0.5844; neighbours 6 Ni at 2.76 Å, 9 Ta at 2.81–3.11 Å
Ta ×6 at 0.6667 0.3333 0.4153; neighbours 6 Ni at 2.75 Å, 9 Ta at 2.81–3.11 Å
Ta ×3 at 0.0000 0.0000 0.5000; neighbours 6 Ni at 2.55 Å, 12 Ta at 2.83–4.23 Å
Ni ×18 at 0.6668 0.8334 0.6293; neighbours 5 Ni at 2.43 Å, 7 Ta at 2.67–2.97 Å
Ni ×18 at 0.3385 0.1692 0.4603; neighbours 4 Ni at 2.40–2.48 Å, 8 Ta at 2.55–3.02 Å
Ni ×3 at 0.6667 0.3333 0.3333; neighbours 6 Ni at 2.43 Å, 6 Ta at 2.83 Å
Volume 28.0 Å³ per formula unit, formation energy -0.266 eV/atom
Same arrangement of atoms: TaCo